## Crystal structures (computed, from a machine-learned potential, ±0.05 eV per atom)

### Ag7P3S11
Space group C2/c (No. 15), 168 atoms in the conventional cell
Cell: a = 24.025 Å, b = 6.295 Å, c = 24.492 Å, β = 110.84 °
Ag ×8 at 0.9775 0.8098 0.8129; neighbours 4 S at 2.55–3.14 Å
Ag ×8 at 0.8943 0.7295 0.6060; neighbours 4 S at 2.54–2.69 Å
Ag ×8 at 0.2432 0.0676 0.4349; neighbours 5 S at 2.50–3.24 Å
Ag ×8 at 0.0913 0.2377 0.8233; neighbours 5 S at 2.44–3.24 Å
Ag ×8 at 0.4085 0.6749 0.3917; neighbours 4 S at 2.53–2.69 Å
Ag ×8 at 0.1705 0.7126 0.1871; neighbours 4 S at 2.52–2.61 Å
Ag ×8 at 0.2490 0.6954 0.3588; neighbours 5 S at 2.50–3.02 Å
P ×8 at 0.9888 0.3036 0.8951; neighbours 4 S at 2.02–2.11 Å
P ×8 at 0.3319 0.7073 0.2212; neighbours 4 S at 2.02–2.06 Å
P ×8 at 0.1415 0.8092 0.4819; neighbours 4 S at 2.00–2.15 Å
S ×8 at 0.1745 0.3089 0.2031; neighbours 1 P at 2.02 Å, 3 Ag at 2.57–2.86 Å
S ×8 at 0.2417 0.3000 0.3485; neighbours 1 P at 2.06 Å, 3 Ag at 2.50–2.61 Å
S ×8 at 0.0491 0.1207 0.9628; neighbours 2 P at 2.11–2.15 Å
S ×8 at 0.9874 0.7870 0.3149; neighbours 1 P at 2.04 Å, 3 Ag at 2.44–3.24 Å
S ×8 at 0.6633 0.1456 0.5587; neighbours 1 P at 2.04 Å, 3 Ag at 2.55–2.69 Å
S ×8 at 0.1740 0.8890 0.9902; neighbours 1 P at 2.04 Å, 3 Ag at 2.50–2.97 Å
S ×8 at 0.4147 0.2796 0.4107; neighbours 1 P at 2.02 Å, 2 Ag at 2.53–2.57 Å
S ×8 at 0.1643 0.6407 0.4239; neighbours 1 P at 2.00 Å, 4 Ag at 2.58–3.24 Å
S ×8 at 0.9925 0.6194 0.5880; neighbours 1 P at 2.05 Å, 3 Ag at 2.57–2.64 Å
S ×8 at 0.8350 0.1198 0.7214; neighbours 1 P at 2.06 Å, 3 Ag at 2.50–2.54 Å
S ×8 at 0.9087 0.6740 0.7131; neighbours 1 P at 2.06 Å, 4 Ag at 2.54–3.14 Å
Volume 432.7 Å³ per formula unit, formation energy -5.39 eV per formula unit

### Na5H7Se4O18
Space group P1 (No. 1), 34 atoms in the conventional cell
Cell: a = 5.819 Å, b = 7.148 Å, c = 10.039 Å, α = 98.65 °, β = 98.55 °, γ = 101.10 °
Na ×1 at 0.8221 0.3192 0.3272; neighbours 6 O at 2.29–2.73 Å
Na ×1 at 0.1176 0.7531 0.6681; neighbours 6 O at 2.28–2.68 Å
Na ×1 at 0.5571 0.9798 0.5052; neighbours 6 O at 2.25–2.90 Å
Na ×1 at 0.4096 0.8043 0.1167; neighbours 6 O at 2.34–2.70 Å
Na ×1 at 0.6314 0.1535 0.8981; neighbours 6 O at 2.25–2.51 Å
H ×1 at 0.3369 0.5958 0.4411; neighbours 1 O at 0.97 Å
H ×1 at 0.6273 0.3724 0.5728; neighbours 1 O at 0.97 Å
H ×1 at 0.9179 0.0619 0.1451; neighbours 1 O at 1.07 Å
H ×1 at 0.0193 0.9285 0.9651; neighbours 1 O at 0.99 Å
H ×1 at 0.5058 0.6404 0.5826; neighbours 1 O at 0.97 Å
H ×1 at 0.4071 0.2976 0.4562; neighbours 1 O at 0.97 Å
H ×1 at 0.2156 0.4414 0.8781; neighbours 1 O at 1.00 Å
Se ×1 at 0.2492 0.2991 0.1331; neighbours 4 O at 1.61–1.74 Å
Se ×1 at 0.7419 0.6616 0.8651; neighbours 4 O at 1.59–1.75 Å
Se ×1 at 0.0996 0.2213 0.6779; neighbours 4 O at 1.61–1.73 Å
Se ×1 at 0.9407 0.8216 0.3188; neighbours 4 O at 1.62–1.68 Å
O ×1 at 0.2459 0.4657 0.0413; neighbours 1 Se at 1.61 Å, 1 Na at 2.38 Å
O ×1 at 0.7183 0.4791 0.9393; neighbours 1 Se at 1.59 Å, 1 Na at 2.25 Å
O ×1 at 0.2989 0.0974 0.7170; neighbours 1 Se at 1.63 Å, 3 Na at 2.38–2.90 Å
O ×1 at 0.8008 0.9728 0.2421; neighbours 1 Se at 1.68 Å, 2 Na at 2.42–2.47 Å
O ×1 at 0.4532 0.1776 0.1117; neighbours 1 Se at 1.62 Å, 3 Na at 2.51–2.73 Å
O ×1 at 0.5755 0.8116 0.9048; neighbours 1 Se at 1.62 Å, 2 Na at 2.41–2.47 Å
O ×1 at 0.9827 0.1316 0.0670; neighbours 1 H at 1.07 Å, 1 Se at 1.74 Å, 1 Na at 2.50 Å
O ×1 at 0.0329 0.7986 0.9216; neighbours 1 H at 0.99 Å, 1 Se at 1.75 Å, 2 Na at 2.65–2.70 Å
O ×1 at 0.2298 0.3735 0.2897; neighbours 1 Se at 1.61 Å, 1 Na at 2.42 Å
O ×1 at 0.7375 0.6076 0.7014; neighbours 1 Se at 1.63 Å, 1 Na at 2.35 Å
O ×1 at 0.8479 0.1281 0.7175; neighbours 1 Se at 1.62 Å, 2 Na at 2.36–2.47 Å
O ×1 at 0.2193 0.8763 0.3018; neighbours 1 Se at 1.63 Å, 2 Na at 2.34–2.52 Å
O ×1 at 0.0840 0.2780 0.5285; neighbours 1 Se at 1.61 Å, 1 Na at 2.44 Å
O ×1 at 0.9098 0.8558 0.4789; neighbours 1 Se at 1.63 Å, 2 Na at 2.38–2.42 Å
O ×1 at 0.3771 0.6815 0.5294; neighbours 2 H at 0.97 Å, 2 Na at 2.25–2.28 Å
O ×1 at 0.5721 0.2915 0.4829; neighbours 2 H at 0.97 Å, 2 Na at 2.26–2.29 Å
O ×1 at 0.2011 0.4491 0.7787; neighbours 1 H at 1.00 Å, 1 Se at 1.73 Å, 1 Na at 2.68 Å
O ×1 at 0.8043 0.6029 0.2442; neighbours 1 Se at 1.62 Å, 1 Na at 2.32 Å
Volume 398.3 Å³ per formula unit, formation energy -43.56 eV per formula unit

### Nd3Si2ClO8
Space group Pnma (No. 62), 56 atoms in the conventional cell
Cell: a = 7.072 Å, b = 18.082 Å, c = 6.284 Å
Nd ×8 at 0.9754 0.5915 0.8743; neighbours 7 O at 2.31–2.66 Å, 1 Cl at 2.96 Å
Nd ×4 at 0.1923 0.7500 0.3815; neighbours 6 O at 2.39–2.56 Å, 2 Cl at 2.87–2.96 Å
Si ×8 at 0.4663 0.5997 0.1211; neighbours 4 O at 1.61–1.66 Å
Cl ×4 at 0.9420 0.7500 0.7595; neighbours 4 Nd at 2.87–2.96 Å
O ×8 at 0.7044 0.0949 0.0482; neighbours 1 Si at 1.61 Å, 2 Nd at 2.32–2.41 Å
O ×8 at 0.6512 0.6186 0.9717; neighbours 1 Si at 1.65 Å, 3 Nd at 2.42–2.56 Å
O ×8 at 0.9819 0.5310 0.2166; neighbours 1 Si at 1.61 Å, 2 Nd at 2.31–2.41 Å
O ×8 at 0.4532 0.8262 0.2760; neighbours 1 Si at 1.66 Å, 3 Nd at 2.39–2.66 Å
Volume 200.9 Å³ per formula unit, formation energy -49.82 eV per formula unit

### LiRh
Space group P-6m2 (No. 187), 2 atoms in the conventional cell
Cell: a = 2.641 Å, c = 4.319 Å
Li ×1 at 0.6667 0.3333 0.0000; neighbours 6 Li at 2.64 Å, 6 Rh at 2.64 Å
Rh ×1 at 0.3333 0.6667 0.5000; neighbours 6 Rh at 2.64 Å, 6 Li at 2.64 Å
Volume 26.1 Å³ per formula unit, formation energy -0.16 eV per formula unit